## Relaxed crystal structures (computed, from a machine-learned potential, ±0.03 eV per atom)

### La5C2I9
Space group P-1 (No. 2), 32 atoms in the conventional cell
Cell: a = 7.980 Å, b = 10.038 Å, c = 14.358 Å, α = 78.74 °, β = 80.97 °, γ = 85.03 °
La ×2 at 0.7717 0.3584 0.2722; neighbours 2 C at 2.52–2.54 Å, 7 I at 3.28–4.24 Å
La ×2 at 0.1579 0.5352 0.2986; neighbours 1 C at 2.35 Å, 7 I at 3.18–3.99 Å
La ×2 at 0.2359 0.3415 0.0772; neighbours 2 C at 2.46–2.49 Å, 6 I at 3.28–3.44 Å
La ×2 at 0.9471 0.0300 0.1735; neighbours 1 C at 2.34 Å, 7 I at 3.22–3.80 Å
La ×2 at 0.8192 0.8572 0.6391; neighbours 2 C at 2.50 Å, 6 I at 3.31–3.41 Å
C ×2 at 0.9613 0.7769 0.7854; neighbours 1 C at 1.46 Å, 4 La at 2.34–2.54 Å
C ×2 at 0.0916 0.3447 0.2417; neighbours 1 C at 1.46 Å, 4 La at 2.35–2.52 Å
I ×2 at 0.2580 0.8599 0.2723; neighbours 3 La at 3.24–3.36 Å
I ×2 at 0.7944 0.0118 0.4106; neighbours 4 La at 3.37–3.66 Å
I ×2 at 0.9099 0.3471 0.4770; neighbours 4 La at 3.28–3.59 Å
I ×2 at 0.4598 0.8440 0.8040; neighbours 4 La at 3.30–3.41 Å
I ×2 at 0.5810 0.6498 0.5713; neighbours 3 La at 3.24–3.31 Å
I ×2 at 0.4965 0.4492 0.8656; neighbours 4 La at 3.33–3.44 Å
I ×2 at 0.7441 0.9454 0.0015; neighbours 3 La at 3.22–3.43 Å
I ×2 at 0.2062 0.3139 0.7186; neighbours 3 La at 3.18–3.72 Å
I ×2 at 0.1060 0.6624 0.0229; neighbours 5 La at 3.28–4.24 Å
Volume 556.1 Å³ per formula unit, formation energy -23.86 eV per formula unit

### LiFeP4O12
Space group P2_1 (No. 4), 36 atoms in the conventional cell
Cell: a = 6.984 Å, b = 9.108 Å, c = 7.064 Å, β = 95.33 °
Li ×2 at 0.2821 0.0321 0.7570; neighbours 4 O at 1.90–2.10 Å
Fe ×2 at 0.7285 0.7585 0.7036; neighbours 5 O at 1.88–2.20 Å
P ×2 at 0.3779 0.3831 0.6239; neighbours 4 O at 1.50–1.57 Å
P ×2 at 0.7981 0.4174 0.6374; neighbours 4 O at 1.46–1.61 Å
P ×2 at 0.3796 0.6062 0.9071; neighbours 4 O at 1.46–1.62 Å
P ×2 at 0.0119 0.7125 0.0559; neighbours 4 O at 1.46–1.59 Å
O ×2 at 0.1991 0.8858 0.5654; neighbours 1 P at 1.46 Å, 1 Li at 1.95 Å
O ×2 at 0.6467 0.9467 0.5742; neighbours 1 P at 1.51 Å, 1 Fe at 2.00 Å
O ×2 at 0.2983 0.2303 0.6073; neighbours 1 P at 1.50 Å, 1 Li at 2.10 Å, 1 Fe at 2.20 Å
O ×2 at 0.5925 0.3824 0.7130; neighbours 2 P at 1.57–1.61 Å
O ×2 at 0.2788 0.4798 0.7710; neighbours 2 P at 1.57–1.62 Å
O ×2 at 0.0598 0.0711 0.8847; neighbours 1 P at 1.46 Å, 1 Li at 1.90 Å
O ×2 at 0.9259 0.3071 0.7616; neighbours 2 P at 1.56–1.58 Å
O ×2 at 0.8780 0.8089 0.9289; neighbours 1 P at 1.52 Å, 1 Fe at 1.88 Å
O ×2 at 0.4884 0.6998 0.7772; neighbours 1 P at 1.51 Å, 1 Fe at 1.88 Å
O ×2 at 0.8506 0.5703 0.7032; neighbours 1 P at 1.50 Å, 1 Fe at 1.91 Å
O ×2 at 0.5160 0.0423 0.9241; neighbours 1 P at 1.46 Å, 1 Li at 1.93 Å
O ×2 at 0.2026 0.7031 0.9496; neighbours 2 P at 1.57–1.59 Å
Volume 223.7 Å³ per formula unit, formation energy -41.50 eV per formula unit

### Fe3C9SeSO9
Space group P-1 (No. 2), 46 atoms in the conventional cell
Cell: a = 6.617 Å, b = 9.033 Å, c = 12.875 Å, α = 93.75 °, β = 94.57 °, γ = 111.48 °
Fe ×2 at 0.5746 0.7307 0.8404; neighbours 3 C at 1.78–1.81 Å, 1 S at 2.23 Å, 1 Se at 2.35 Å, 1 Fe at 2.60 Å
Fe ×2 at 0.7132 0.7991 0.6598; neighbours 3 C at 1.79 Å, 1 S at 2.23 Å, 1 Se at 2.36 Å, 2 Fe at 2.60 Å
Fe ×2 at 0.8757 0.0887 0.7543; neighbours 3 C at 1.78–1.82 Å, 1 S at 2.23 Å, 1 Se at 2.36 Å, 1 Fe at 2.61 Å
C ×2 at 0.5875 0.8218 0.9689; neighbours 1 O at 1.14 Å, 1 Fe at 1.78 Å
C ×2 at 0.2860 0.6111 0.8229; neighbours 1 O at 1.14 Å, 1 Fe at 1.80 Å
C ×2 at 0.6452 0.5653 0.8787; neighbours 1 O at 1.14 Å, 1 Fe at 1.81 Å
C ×2 at 0.4860 0.6155 0.6180; neighbours 1 O at 1.14 Å, 1 Fe at 1.80 Å
C ×2 at 0.9105 0.7202 0.6184; neighbours 1 O at 1.14 Å, 1 Fe at 1.80 Å
C ×2 at 0.7218 0.9085 0.5481; neighbours 1 O at 1.15 Å, 1 Fe at 1.79 Å
C ×2 at 0.1611 0.1783 0.7352; neighbours 1 O at 1.14 Å, 1 Fe at 1.81 Å
C ×2 at 0.8049 0.2250 0.6743; neighbours 1 O at 1.14 Å, 1 Fe at 1.82 Å
C ×2 at 0.9014 0.1932 0.8800; neighbours 1 O at 1.14 Å, 1 Fe at 1.78 Å
Se ×2 at 0.5033 0.9227 0.7446; neighbours 3 Fe at 2.35 Å
S ×2 at 0.9169 0.8747 0.8142; neighbours 3 Fe at 2.23 Å
O ×2 at 0.6027 0.8833 0.0511; neighbours 1 C at 1.14 Å
O ×2 at 0.1028 0.5370 0.8122; neighbours 1 C at 1.14 Å
O ×2 at 0.6822 0.4599 0.9069; neighbours 1 C at 1.14 Å
O ×2 at 0.3449 0.4988 0.5866; neighbours 1 C at 1.14 Å
O ×2 at 0.0354 0.6707 0.5916; neighbours 1 C at 1.14 Å
O ×2 at 0.7236 0.9728 0.4742; neighbours 1 C at 1.15 Å
O ×2 at 0.3421 0.2424 0.7269; neighbours 1 C at 1.14 Å
O ×2 at 0.7599 0.3106 0.6245; neighbours 1 C at 1.14 Å
O ×2 at 0.9214 0.2546 0.9626; neighbours 1 C at 1.14 Å
Volume 355.1 Å³ per formula unit, formation energy -17.09 eV per formula unit

### Sc2S3O12
Space group R-3c (No. 167), 102 atoms in the conventional cell
Cell: a = 8.753 Å, c = 22.377 Å
Sc ×12 at 0.6667 0.3333 0.1898; neighbours 6 O at 2.06 Å
S ×18 at 0.0000 0.2876 0.2500; neighbours 4 O at 1.46 Å
O ×36 at 0.4871 0.3584 0.1364; neighbours 1 S at 1.46 Å, 1 Sc at 2.07 Å
O ×36 at 0.8439 0.3057 0.2429; neighbours 1 S at 1.46 Å, 1 Sc at 2.06 Å
Volume 247.4 Å³ per formula unit, formation energy -40.24 eV per formula unit
Same arrangement of atoms: La2S3O12, In2S3O12, Ho2Se3O12, Co2S3O12